Relaxed crystal structures (calculated, ±0.03 eV/atom)

YBiO3
Space group R3m (No. 160), 15 atoms in the conventional cell
Cell: a = 6.205 Å, c = 7.916 Å
Y ×3 at 0.3333 0.6667 0.3766; neighbours 6 O at 2.19–2.36 Å
Bi ×3 at 0.3333 0.6667 0.9849; neighbours 3 O at 2.10 Å
O ×9 at 0.4814 0.5186 0.1573; neighbours 1 Bi at 2.10 Å, 2 Y at 2.19–2.36 Å
Volume 88.0 Å³ per formula unit, formation energy -2.518 eV/atom
Same arrangement of atoms: ScBiO3, PuSbO3, LiSnCl3

FeTe2ClO5
Space group P2_1/c (No. 14), 72 atoms in the conventional cell
Cell: a = 13.064 Å, b = 6.568 Å, c = 14.029 Å, β = 108.55 °
Fe ×4 at 0.1199 0.9979 0.4771; neighbours 6 O at 1.91–2.34 Å
Fe ×4 at 0.9355 0.7937 0.8559; neighbours 6 O at 1.90–2.09 Å
Te ×4 at 0.1106 0.8076 0.7158; neighbours 3 O at 1.85–1.95 Å
Te ×4 at 0.3693 0.0297 0.6455; neighbours 2 O at 1.84–1.88 Å, 1 Cl at 2.36 Å
Te ×4 at 0.7968 0.0139 0.9788; neighbours 4 O at 1.89–2.43 Å
Te ×4 at 0.7103 0.7968 0.6394; neighbours 3 O at 1.87–1.95 Å
Cl ×4 at 0.6164 0.1372 0.7198
Cl ×4 at 0.5662 0.2031 0.4506; neighbours 1 Te at 2.36 Å
O ×4 at 0.2194 0.2324 0.7246; neighbours 1 Te at 1.88 Å, 1 Fe at 2.02 Å
O ×4 at 0.1920 0.0113 0.3783; neighbours 1 Te at 1.87 Å, 1 Fe at 1.91 Å
O ×4 at 0.0163 0.2494 0.2571; neighbours 1 Te at 1.85 Å, 1 Fe at 1.90 Å
O ×4 at 0.1135 0.2857 0.5177; neighbours 1 Te at 1.89 Å, 2 Fe at 1.98–2.07 Å
O ×4 at 0.7797 0.5551 0.6065; neighbours 2 Te at 1.93–1.95 Å
O ×4 at 0.8992 0.0765 0.8639; neighbours 2 Te at 1.87–2.43 Å, 1 Fe at 1.93 Å
O ×4 at 0.0385 0.9870 0.6033; neighbours 1 Te at 1.95 Å, 3 Fe at 2.02–2.34 Å
O ×4 at 0.3421 0.2352 0.5519; neighbours 1 Te at 1.84 Å
O ×4 at 0.2326 0.9068 0.5965; neighbours 1 Te at 1.88 Å, 1 Fe at 1.94 Å
O ×4 at 0.9076 0.3017 0.5532; neighbours 1 Te at 1.92 Å, 2 Fe at 2.02–2.04 Å
Volume 142.6 Å³ per formula unit, formation energy -1.252 eV/atom